Crystal structures (computed, ±0.05 eV per atom)

Ca2MnSbO6
Space group P2_1/m (No. 11), 20 atoms in the conventional cell
Cell: a = 5.495 Å, b = 7.569 Å, c = 5.585 Å, β = 93.72 °
Ca ×2 at 0.9800 0.2500 0.9415; neighbours 8 O at 2.33–2.70 Å
Ca ×2 at 0.4940 0.2500 0.4602; neighbours 8 O at 2.31–2.75 Å
Mn ×2 at 0.0000 0.5000 0.5000; neighbours 6 O at 1.95–2.24 Å
Sb ×2 at 0.5000 0.5000 0.0000; neighbours 6 O at 1.94–1.99 Å
O ×2 at 0.6009 0.7500 0.9646; neighbours 2 Sb at 1.99 Å, 2 Ca at 2.33–2.40 Å
O ×2 at 0.0782 0.2500 0.5328; neighbours 2 Mn at 1.95 Å, 2 Ca at 2.35–2.38 Å
O ×4 at 0.1998 0.5472 0.7956; neighbours 1 Mn at 1.96 Å, 1 Sb at 1.98 Å, 3 Ca at 2.38–2.75 Å
O ×4 at 0.3184 0.9515 0.2787; neighbours 1 Sb at 1.94 Å, 1 Mn at 2.24 Å, 3 Ca at 2.31–2.63 Å
Volume 115.9 Å³ per formula unit, formation energy -25.45 eV per formula unit

---

MgNi6Fe7O16
Space group Cm (No. 8), 60 atoms in the conventional cell
Cell: a = 10.249 Å, b = 5.908 Å, c = 10.341 Å, β = 108.63 °
Mg ×2 at 0.6764 0.0000 0.0615; neighbours 6 O at 2.07–2.15 Å
Fe ×2 at 0.9936 0.0000 0.0248; neighbours 4 O at 1.86–1.97 Å, 1 Fe at 2.32 Å
Fe ×2 at 0.9155 0.0000 0.7881; neighbours 6 O at 2.00–2.22 Å, 1 Fe at 2.32 Å
Fe ×4 at 0.6767 0.7492 0.3162; neighbours 6 O at 1.96–2.09 Å
Fe ×2 at 0.8674 0.5000 0.1380; neighbours 4 O at 1.89–1.92 Å
Fe ×4 at 0.6815 0.7294 0.8196; neighbours 6 O at 2.01–2.26 Å
Ni ×2 at 0.9264 0.0000 0.3149; neighbours 6 O at 1.99–2.12 Å
Ni ×2 at 0.6688 0.0000 0.5587; neighbours 6 O at 2.04–2.16 Å
Ni ×4 at 0.9282 0.2600 0.5549; neighbours 6 O at 2.05–2.18 Å
Ni ×2 at 0.6767 0.5000 0.5614; neighbours 6 O at 2.01–2.07 Å
Ni ×2 at 0.9289 0.5000 0.8175; neighbours 6 O at 2.04–2.13 Å
O ×2 at 0.5646 0.0000 0.1986; neighbours 3 Fe at 1.92–2.03 Å, 1 Mg at 2.09 Å
O ×2 at 0.7996 0.0000 0.4394; neighbours 4 Ni at 2.09–2.13 Å, 2 Fe at 2.09 Å
O ×4 at 0.5604 0.7415 0.4426; neighbours 4 Ni at 2.01–2.12 Å, 1 Fe at 2.03 Å
O ×4 at 0.7955 0.2375 0.1956; neighbours 2 Fe at 1.89–2.00 Å, 1 Ni at 2.06 Å, 1 Mg at 2.07 Å
O ×2 at 0.7966 0.5000 0.4398; neighbours 3 Ni at 2.02–2.05 Å, 2 Fe at 2.08 Å
O ×2 at 0.5629 0.5000 0.2148; neighbours 3 Fe at 1.86–1.96 Å, 1 Ni at 1.99 Å
O ×2 at 0.7964 0.0000 0.9288; neighbours 4 Fe at 1.95–2.18 Å, 1 Mg at 2.12 Å
O ×2 at 0.5492 0.0000 0.6852; neighbours 4 Ni at 2.06–2.11 Å, 2 Fe at 2.26 Å
O ×4 at 0.5508 0.7493 0.9288; neighbours 3 Fe at 1.97–2.22 Å, 1 Ni at 2.04 Å, 1 Mg at 2.15 Å
O ×4 at 0.7990 0.2559 0.6866; neighbours 2 Fe at 2.00–2.10 Å, 4 Ni at 2.07–2.18 Å
O ×2 at 0.5469 0.5000 0.6789; neighbours 3 Fe at 2.02–2.14 Å, 3 Ni at 2.07–2.12 Å
O ×2 at 0.8085 0.5000 0.9423; neighbours 3 Fe at 1.92–2.02 Å, 1 Ni at 2.05 Å
Volume 296.7 Å³ per formula unit, formation energy -45.57 eV per formula unit

---

WCl3O
Space group Cm (No. 8), 40 atoms in the conventional cell
Cell: a = 14.885 Å, b = 14.906 Å, c = 3.855 Å, β = 90.38 °
W ×2 at 0.0990 0.0000 0.0600; neighbours 2 O at 1.74–2.12 Å, 4 Cl at 2.30–2.41 Å
W ×4 at 0.5000 0.9007 0.4427; neighbours 2 O at 1.74–2.12 Å, 4 Cl at 2.30–2.41 Å
W ×2 at 0.9010 0.0000 0.9542; neighbours 2 O at 1.74–2.12 Å, 4 Cl at 2.30–2.41 Å
Cl ×4 at 0.7905 0.8936 0.0182; neighbours 1 W at 2.30 Å
Cl ×2 at 0.6263 0.0000 0.5142; neighbours 2 W at 2.41 Å
Cl ×4 at 0.6070 0.7907 0.5115; neighbours 1 W at 2.30 Å
Cl ×4 at 0.5000 0.3730 0.0070; neighbours 2 W at 2.41 Å
Cl ×2 at 0.3737 0.0000 0.5073; neighbours 2 W at 2.41 Å
Cl ×4 at 0.2095 0.8936 0.9961; neighbours 1 W at 2.30 Å
Cl ×4 at 0.3931 0.2093 0.5074; neighbours 1 W at 2.30 Å
O ×4 at 0.5000 0.9077 0.9921; neighbours 2 W at 1.74–2.12 Å
O ×2 at 0.0912 0.0000 0.5106; neighbours 2 W at 1.74–2.12 Å
O ×2 at 0.9088 0.0000 0.5036; neighbours 2 W at 1.74–2.12 Å
Volume 106.9 Å³ per formula unit, formation energy -6.68 eV per formula unit

---

NiSnP2O9
Space group P2_1/c (No. 14), 52 atoms in the conventional cell
Cell: a = 6.173 Å, b = 13.809 Å, c = 9.586 Å, β = 128.46 °
Ni ×2 at 0.0000 0.5000 0.0000; neighbours 6 O at 1.84–1.96 Å
Ni ×2 at 0.5000 0.0000 0.5000; neighbours 6 O at 1.85–1.96 Å
Sn ×4 at 0.3988 0.6344 0.6363; neighbours 6 O at 1.96–2.10 Å
P ×4 at 0.9022 0.5560 0.6561; neighbours 4 O at 1.49–1.60 Å
P ×4 at 0.3716 0.8270 0.6272; neighbours 4 O at 1.54 Å
O ×4 at 0.8373 0.1119 0.3720; neighbours 1 P at 1.55 Å, 1 Ni at 1.84 Å
O ×4 at 0.5882 0.8905 0.6371; neighbours 1 P at 1.55 Å, 1 Ni at 1.85 Å
O ×4 at 0.8791 0.0339 0.6349; neighbours 1 P at 1.60 Å, 2 Ni at 1.90 Å
O ×4 at 0.6300 0.5562 0.8755; neighbours 2 Ni at 1.96 Å, 1 Sn at 2.10 Å
O ×4 at 0.5235 0.7593 0.7905; neighbours 1 P at 1.54 Å, 1 Sn at 2.08 Å
O ×4 at 0.9375 0.0984 0.8975; neighbours 1 P at 1.49 Å, 1 Sn at 1.96 Å
O ×4 at 0.7285 0.8645 0.1491; neighbours 1 P at 1.51 Å, 1 Sn at 1.96 Å
O ×4 at 0.7701 0.2530 0.0278; neighbours 1 P at 1.55 Å, 1 Sn at 2.05 Å
O ×4 at 0.7489 0.0347 0.0607; neighbours 1 P at 1.49 Å, 1 Sn at 2.04 Å
Volume 159.9 Å³ per formula unit, formation energy -23.59 eV per formula unit

---

Sr2FeClO3
Space group P4/nmm (No. 129), 14 atoms in the conventional cell, origin choice 2
Cell: a = 3.910 Å, c = 14.198 Å
Sr ×2 at 0.2500 0.2500 0.3457; neighbours 4 O at 2.54 Å, 5 Cl at 2.99–3.25 Å
Sr ×2 at 0.2500 0.2500 0.0969; neighbours 9 O at 2.44–2.78 Å
Fe ×2 at 0.7500 0.7500 0.2078; neighbours 5 O at 1.89–1.98 Å
Cl ×2 at 0.7500 0.7500 0.4256; neighbours 5 Sr at 2.99–3.25 Å
O ×2 at 0.2500 0.2500 0.9249; neighbours 1 Fe at 1.89 Å, 5 Sr at 2.44–2.78 Å
O ×4 at 0.2500 0.7500 0.2316; neighbours 2 Fe at 1.98 Å, 4 Sr at 2.54–2.73 Å
Volume 108.5 Å³ per formula unit, formation energy -18.80 eV per formula unit
Same arrangement of atoms: Sr2CoClO3, Sr2NiClO3

---

WN2
Space group P6_3/mmc (No. 194), 6 atoms in the conventional cell
Cell: a = 2.905 Å, c = 7.745 Å
W ×2 at 0.3333 0.6667 0.7500; neighbours 6 N at 2.08 Å
N ×4 at 0.0000 0.0000 0.9092; neighbours 1 N at 1.41 Å, 3 W at 2.08 Å
Volume 28.3 Å³ per formula unit, formation energy -0.58 eV per formula unit
Same arrangement of atoms: TaN2, ReN2